Polymorphs of MgMn12O17F7 (computed, from a machine-learned potential, ±20 kJ/mol)

A) P1, 382.8 Å³ per formula unit, energy above the lowest 19.2 kJ/mol
   Mg: 2 F at 1.89–2.05 Å, 4 O at 1.90–2.03 Å
   Mn: 3 to 5 O at 1.74–2.31 Å, 1 to 3 F at 1.92–2.44 Å, 0 to 2 Mn at 2.70–2.75 Å
   O: 2 to 4 Mn at 1.74–2.31 Å, 0 to 1 Mg at 1.90–2.03 Å
   F: 2 to 3 Mn at 1.92–2.44 Å, 0 to 1 Mg at 1.89–2.05 Å
B) P1, 384.5 Å³ per formula unit, energy above the lowest 41.2 kJ/mol
   Mg: 5 O at 1.86–2.19 Å, 1 F at 2.09 Å
   Mn: 3 to 5 O at 1.78–2.36 Å, 1 to 3 F at 1.92–2.38 Å, 0 to 2 Mn at 2.74–2.79 Å
   O: 3 Mn at 1.78–2.36 Å, 0 to 1 Mg at 1.86–2.19 Å
   F: 3 Mn at 1.92–2.38 Å, 0 to 1 Mg at 2.09 Å
C) P1, 382.1 Å³ per formula unit, energy above the lowest 0.0 kJ/mol
   Mg: 2 F at 1.89–2.02 Å, 4 O at 1.92–2.02 Å
   Mn: 3 to 5 O at 1.74–2.30 Å, 1 to 3 F at 1.92–2.32 Å, 0 to 2 Mn at 2.72–2.79 Å
   O: 2 to 4 Mn at 1.74–2.30 Å, 0 to 1 Mg at 1.92–2.02 Å
   F: 2 to 3 Mn at 1.92–2.32 Å, 0 to 1 Mg at 1.89–2.02 Å
D) P1, 384.2 Å³ per formula unit, energy above the lowest 33.1 kJ/mol
   Mg: 2 F at 1.88–2.04 Å, 4 O at 1.91–2.02 Å
   Mn: 3 to 5 O at 1.73–2.41 Å, 1 to 3 F at 1.87–2.49 Å, 0 to 2 Mn at 2.71–2.82 Å
   O: 2 to 4 Mn at 1.73–2.41 Å, 0 to 1 Mg at 1.91–2.02 Å
   F: 2 to 3 Mn at 1.87–2.49 Å, 0 to 1 Mg at 1.88–2.04 Å

---

Polymorphs of MgMn2Al2O6 (±7 kJ/mol)

A) P1, 122.9 Å³ per formula unit, relative energy 97.2 kJ/mol
   Mg: 4 O at 1.95–2.02 Å
   Mn: 5 O at 2.01–2.34 Å
   Al: 4 O at 1.73–1.83 Å
   O: 1 to 2 Al at 1.73–1.83 Å, 1 to 2 Mn at 2.01–2.34 Å, 0 to 1 Mg at 1.95–2.02 Å

B) R-3, 106.9 Å³ per formula unit, relative energy 0.0 kJ/mol
   Mg: 6 O at 2.03 Å
   Mn: 6 O at 2.05–2.49 Å
   Al: 6 O at 1.87–1.99 Å
   O: 2 Al at 1.87–1.99 Å, 1 Mg at 2.03 Å, 2 Mn at 2.05–2.49 Å

C) R-3, 108.1 Å³ per formula unit, relative energy 57.2 kJ/mol
   Mg: 6 O at 2.02 Å
   Mn: 6 O at 2.13–2.29 Å
   Al: 6 O at 1.86–2.04 Å
   O: 2 Al at 1.86–2.04 Å, 1 Mg at 2.02 Å, 2 Mn at 2.13–2.29 Å

---

Polymorphs of MgMn2Br6O12 (±14 kJ/mol)

A) P-1, 386.9 Å³ per formula unit, relative energy 47.0 kJ/mol; a = 6.064 Å, b = 6.369 Å, c = 10.829 Å, α = 91.2 °, β = 105.6 °, γ = 105.2 °
   Mg: 6 O at 2.09–2.17 Å
   Mn: 3 O at 1.59–1.61 Å, 1 Br at 2.28 Å
   Br: 0 to 2 O at 1.70–1.72 Å, 0 to 1 Mn at 2.28 Å
   O: 0 to 1 Mn at 1.59–1.61 Å, 0 to 1 Br at 1.70–1.72 Å, 0 to 1 Mg at 2.09–2.17 Å
B) P1, 392.4 Å³ per formula unit, relative energy 0.0 kJ/mol; a = 6.393 Å, b = 6.720 Å, c = 10.118 Å, α = 86.0 °, β = 84.2 °, γ = 65.2 °
   Mg: 6 O at 2.03–2.18 Å
   Mn: 3 O at 1.58–1.62 Å, 1 Br at 2.26–2.28 Å
   Br: 0 to 2 O at 1.69–2.08 Å, 0 to 1 Mn at 2.26–2.28 Å
   O: 0 to 1 Mn at 1.58–1.62 Å, 0 to 2 Br at 1.69–2.08 Å, 0 to 1 Mg at 2.03–2.18 Å